# Crystal structures (computed, ±0.07 eV per atom)

### NaH8NSeO6
Space group P2_1 (No. 4), 68 atoms in the conventional cell
Cell: a = 5.417 Å, b = 10.505 Å, c = 13.835 Å, β = 93.78 °
Na ×2 at 0.7968 0.9562 0.3823; neighbours 1 N at 2.34 Å, 4 O at 2.34–2.76 Å
Na ×2 at 0.7577 0.0371 0.1568; neighbours 1 N at 2.29 Å, 3 O at 2.35–2.38 Å
H ×2 at 0.5898 0.5560 0.2314; neighbours 1 O at 0.97 Å
H ×2 at 0.4122 0.3579 0.2235; neighbours 1 O at 0.97 Å
H ×2 at 0.1509 0.8604 0.7227; neighbours 1 O at 0.98 Å
H ×2 at 0.0814 0.1503 0.8274; neighbours 1 O at 0.98 Å
H ×2 at 0.8256 0.6553 0.5707; neighbours 1 O at 0.97 Å
H ×2 at 0.8235 0.4357 0.9113; neighbours 1 O at 0.96 Å
H ×2 at 0.1057 0.8316 0.1605; neighbours 1 O at 0.99 Å
H ×2 at 0.0509 0.1802 0.3315; neighbours 1 O at 0.98 Å
H ×2 at 0.7207 0.5682 0.4125
H ×2 at 0.7486 0.4235 0.0661
H ×2 at 0.4268 0.7101 0.6977; neighbours 1 O at 0.98 Å
H ×2 at 0.3949 0.2708 0.7759; neighbours 1 O at 0.99 Å
H ×2 at 0.5958 0.5968 0.6887; neighbours 1 O at 0.97 Å
H ×2 at 0.5629 0.3872 0.7720; neighbours 1 O at 0.97 Å
H ×2 at 0.7173 0.6390 0.4102
H ×2 at 0.7489 0.3550 0.0507
Se ×2 at 0.2715 0.5646 0.1022; neighbours 1 N at 1.61 Å, 2 O at 1.93–2.03 Å
Se ×2 at 0.2162 0.4332 0.3660; neighbours 1 N at 1.61 Å, 2 O at 1.93–2.04 Å
N ×2 at 0.2451 0.3582 0.4680; neighbours 1 Se at 1.61 Å, 1 Na at 2.34 Å
N ×2 at 0.2718 0.6247 0.9952; neighbours 1 Se at 1.61 Å, 1 Na at 2.29 Å
O ×2 at 0.5839 0.6195 0.1802; neighbours 1 H at 0.97 Å, 1 Se at 2.03 Å
O ×2 at 0.4987 0.3771 0.2853; neighbours 1 H at 0.97 Å, 1 Se at 2.04 Å
O ×2 at 0.0928 0.6757 0.1837; neighbours 1 H at 0.98 Å, 1 Se at 1.93 Å
O ×2 at 0.0194 0.3301 0.2747; neighbours 1 H at 0.98 Å, 1 Se at 1.93 Å
O ×2 at 0.2462 0.7257 0.4659; neighbours 1 O at 1.21 Å
O ×2 at 0.2371 0.2715 0.0067; neighbours 1 O at 1.20 Å
O ×2 at 0.5717 0.1175 0.2950; neighbours 2 H at 0.97 Å, 2 Na at 2.37 Å
O ×2 at 0.6068 0.8611 0.2440; neighbours 2 H at 0.97–0.99 Å, 2 Na at 2.34–2.38 Å
O ×2 at 0.7815 0.3089 0.5939; neighbours 1 O at 1.21 Å, 1 Na at 2.76 Å
O ×2 at 0.7458 0.7274 0.9127; neighbours 1 O at 1.20 Å
O ×2 at 0.1324 0.9249 0.1545; neighbours 2 H at 0.96–0.99 Å, 1 Na at 2.35 Å
O ×2 at 0.1109 0.1087 0.3724; neighbours 2 H at 0.97 Å, 1 Na at 2.35 Å
Volume 196.4 Å³ per formula unit, formation energy -10.53 eV per formula unit

### BaCu10P4
Space group C2/m (No. 12), 60 atoms in the conventional cell
Cell: a = 23.260 Å, b = 3.864 Å, c = 9.542 Å, β = 92.87 °
Ba ×4 at 0.6429 0.5000 0.2830; neighbours 7 P at 3.16–3.30 Å, 14 Cu at 3.43–3.67 Å, 2 Ba at 3.86 Å
Cu ×4 at 0.6514 0.5000 0.6490; neighbours 3 P at 2.26–2.41 Å, 8 Cu at 2.45–2.79 Å, 1 Ba at 3.49 Å
Cu ×4 at 0.9508 0.0000 0.4272; neighbours 3 P at 2.31–2.40 Å, 8 Cu at 2.45–2.83 Å, 1 Ba at 3.61 Å
Cu ×4 at 0.7769 0.5000 0.9307; neighbours 2 P at 2.36–2.40 Å, 8 Cu at 2.53–2.69 Å, 2 Ba at 3.43 Å
Cu ×4 at 0.7866 0.5000 0.1964; neighbours 3 P at 2.37–2.93 Å, 9 Cu at 2.53–2.92 Å, 1 Ba at 3.48 Å
Cu ×4 at 0.6675 0.5000 0.9291; neighbours 2 P at 2.33 Å, 9 Cu at 2.54–3.02 Å, 1 Ba at 3.45 Å
Cu ×4 at 0.5879 0.0000 0.7734; neighbours 4 P at 2.31–2.94 Å, 11 Cu at 2.69–3.05 Å
Cu ×4 at 0.5260 0.0000 0.3818; neighbours 3 P at 2.35–2.41 Å, 7 Cu at 2.53–2.97 Å, 2 Ba at 3.50 Å
Cu ×4 at 0.9419 0.0000 0.0484; neighbours 3 P at 2.29–2.48 Å, 8 Cu at 2.57–2.92 Å, 1 Ba at 3.64 Å
Cu ×4 at 0.7141 0.0000 0.5366; neighbours 4 P at 2.38–2.52 Å, 5 Cu at 2.55–2.68 Å, 3 Ba at 3.45–3.67 Å
Cu ×4 at 0.9667 0.5000 0.8817; neighbours 3 P at 2.32–2.38 Å, 7 Cu at 2.53–3.05 Å, 2 Ba at 3.51 Å
P ×4 at 0.6077 0.0000 0.5369; neighbours 7 Cu at 2.33–2.47 Å, 2 Ba at 3.24 Å
P ×4 at 0.6222 0.0000 0.0050; neighbours 8 Cu at 2.31–2.93 Å, 2 Ba at 3.30 Å
P ×4 at 0.7521 0.0000 0.3101; neighbours 7 Cu at 2.26–2.52 Å, 2 Ba at 3.19 Å
P ×4 at 0.9924 0.0000 0.7651; neighbours 8 Cu at 2.29–2.94 Å, 1 Ba at 3.16 Å
Volume 214.1 Å³ per formula unit, formation energy -4.41 eV per formula unit

### SeBr4
Space group P31c (No. 159), 80 atoms in the conventional cell
Cell: a = 10.030 Å, c = 29.908 Å
Se ×6 at 0.9605 0.2253 0.9148; neighbours 3 Br at 2.34–2.36 Å
Se ×6 at 0.9352 0.5596 0.6041; neighbours 3 Br at 2.35 Å
Se ×2 at 0.0000 0.0000 0.2969; neighbours 3 Br at 2.35 Å
Se ×2 at 0.3333 0.6667 0.2196; neighbours 6 Br at 2.38–2.86 Å
Br ×6 at 0.4119 0.9103 0.5578; neighbours 1 Se at 2.36 Å
Br ×6 at 0.2844 0.8536 0.9580; neighbours 1 Se at 2.36 Å
Br ×6 at 0.8678 0.2921 0.6605; neighbours 1 Se at 2.86 Å
Br ×6 at 0.2403 0.2076 0.3593
Br ×6 at 0.9829 0.1908 0.2558; neighbours 1 Se at 2.35 Å
Br ×2 at 0.3333 0.6667 0.0516
Br ×6 at 0.8897 0.5065 0.7608; neighbours 1 Se at 2.38 Å
Br ×6 at 0.9237 0.3775 0.8626; neighbours 1 Se at 2.34 Å
Br ×6 at 0.7606 0.9508 0.0602; neighbours 1 Se at 2.35 Å
Br ×6 at 0.8718 0.5887 0.1552; neighbours 1 Se at 2.35 Å
Br ×6 at 0.7474 0.1711 0.9606; neighbours 1 Se at 2.36 Å
Br ×2 at 0.0000 0.0000 0.4705
Volume 162.8 Å³ per formula unit, formation energy -0.50 eV per formula unit

### HoScAl2
Space group Fm-3m (No. 225), 16 atoms in the conventional cell
Cell: a = 6.906 Å
Ho ×4 at 0.0000 0.0000 0.0000; neighbours 8 Al at 2.99 Å, 6 Sc at 3.45 Å
Sc ×4 at 0.0000 0.5000 0.0000; neighbours 8 Al at 2.99 Å, 6 Ho at 3.45 Å
Al ×8 at 0.7500 0.7500 0.2500; neighbours 4 Ho at 2.99 Å, 4 Sc at 2.99 Å
Volume 82.4 Å³ per formula unit, formation energy -1.84 eV per formula unit

### Na3FeC6O17
Space group C2/c (No. 15), 216 atoms in the conventional cell
Cell: a = 17.524 Å, b = 12.631 Å, c = 14.186 Å, β = 112.97 °
Na ×4 at 0.0000 0.2639 0.2500; neighbours 6 O at 2.31–2.39 Å
Na ×4 at 0.0000 0.9921 0.2500; neighbours 8 O at 2.36–2.86 Å
Na ×8 at 0.6578 0.5000 0.5439; neighbours 5 O at 2.30–2.57 Å
Na ×8 at 0.1052 0.3786 0.4955; neighbours 7 O at 2.29–2.70 Å
Fe ×8 at 0.1937 0.3814 0.7370; neighbours 6 O at 1.95–2.04 Å
C ×8 at 0.3209 0.4150 0.6645; neighbours 2 O at 1.23–1.28 Å, 1 C at 1.55 Å
C ×8 at 0.3633 0.3740 0.7760; neighbours 2 O at 1.22–1.29 Å, 1 C at 1.55 Å
C ×8 at 0.0793 0.5490 0.6800; neighbours 2 O at 1.23–1.28 Å, 1 C at 1.55 Å
C ×8 at 0.1423 0.5747 0.7900; neighbours 2 O at 1.23–1.28 Å, 1 C at 1.55 Å
C ×8 at 0.1223 0.1791 0.6873; neighbours 2 O at 1.23–1.28 Å, 1 C at 1.55 Å
C ×8 at 0.1166 0.2115 0.7899; neighbours 2 O at 1.22–1.29 Å, 1 C at 1.55 Å
O ×8 at 0.2240 0.2342 0.5145; neighbours 1 O at 1.20 Å, 1 Na at 2.70 Å
O ×8 at 0.9518 0.1478 0.5048; neighbours 1 Na at 2.57 Å
O ×8 at 0.8976 0.4152 0.5321; neighbours 1 O at 1.27 Å, 1 Na at 2.63 Å
O ×8 at 0.7690 0.3682 0.4686; neighbours 1 O at 1.26 Å
O ×8 at 0.8428 0.3498 0.4796; neighbours 2 O at 1.26 Å
O ×8 at 0.2421 0.4247 0.6334; neighbours 1 C at 1.28 Å, 1 Fe at 2.04 Å, 1 Na at 2.50 Å
O ×8 at 0.3134 0.3551 0.8205; neighbours 1 C at 1.29 Å, 1 Fe at 1.99 Å, 1 Na at 2.56 Å
O ×8 at 0.6362 0.5654 0.3839; neighbours 1 C at 1.23 Å, 2 Na at 2.30–2.57 Å
O ×8 at 0.0612 0.1365 0.1857; neighbours 1 C at 1.22 Å, 2 Na at 2.31–2.46 Å
O ×8 at 0.0939 0.4625 0.6433; neighbours 1 C at 1.28 Å, 1 Fe at 2.01 Å, 1 Na at 2.43 Å
O ×8 at 0.2055 0.5133 0.8223; neighbours 1 C at 1.28 Å, 1 Fe at 2.02 Å, 1 Na at 2.41 Å
O ×8 at 0.9781 0.3898 0.3626; neighbours 1 C at 1.23 Å, 2 Na at 2.29–2.39 Å
O ×8 at 0.8718 0.3520 0.1624; neighbours 1 C at 1.23 Å, 2 Na at 2.38–2.45 Å
O ×8 at 0.1489 0.2535 0.6464; neighbours 1 C at 1.28 Å, 1 Fe at 2.02 Å, 1 Na at 2.53 Å
O ×8 at 0.1485 0.3030 0.8222; neighbours 1 C at 1.29 Å, 1 Fe at 1.95 Å
O ×8 at 0.3963 0.4109 0.3467; neighbours 1 C at 1.23 Å, 2 Na at 2.39–2.86 Å
O ×8 at 0.9152 0.8474 0.1678; neighbours 1 C at 1.22 Å, 1 Na at 2.36 Å
Volume 361.4 Å³ per formula unit, formation energy -29.80 eV per formula unit

### NdPu3
Space group I4/mmm (No. 139), 8 atoms in the conventional cell
Cell: a = 4.810 Å, c = 9.670 Å
Nd ×2 at 0.0000 0.0000 0.0000; neighbours 14 Pu at 3.40–4.83 Å, 4 Nd at 4.81 Å
Pu ×4 at 0.0000 0.5000 0.2500; neighbours 8 Pu at 3.40 Å, 4 Nd at 3.41 Å
Pu ×2 at 0.5000 0.5000 0.0000; neighbours 6 Nd at 3.40–4.83 Å, 8 Pu at 3.41 Å
Volume 111.9 Å³ per formula unit, formation energy 0.15 eV per formula unit